Crystal structures (calculated, from a machine-learned potential, ±1.2 kcal/mol per atom)

### CsSrN9
Space group C2/c (No. 15), 44 atoms in the conventional cell
Cell: a = 9.000 Å, b = 10.140 Å, c = 8.934 Å, β = 120.05 °
Cs ×4 at 0.5000 0.7011 0.7500
Sr ×4 at 0.5000 0.2599 0.7500
N ×8 at 0.1788 0.9116 0.6525
N ×4 at 0.5000 0.0000 0.5000
N ×8 at 0.5634 0.8956 0.0477
N ×8 at 0.1982 0.9871 0.1016
N ×8 at 0.2175 0.8843 0.0516
Volume 176.4 Å³ per formula unit, formation energy -13 kcal/mol

### Cs2SrN12
Space group Cmcm (No. 63), 120 atoms in the conventional cell
Cell: a = 12.612 Å, b = 14.310 Å, c = 11.663 Å
Cs ×8 at 0.2547 0.1193 0.2500
Cs ×8 at 0.0000 0.1182 0.9170
Sr ×8 at 0.0000 0.6349 0.5796
N ×8 at 0.3654 0.0904 0.7500
N ×8 at 0.2790 0.8763 0.2500
N ×4 at 0.0000 0.2293 0.2500
N ×8 at 0.1939 0.1560 0.7500
N ×8 at 0.7500 0.2500 0.0000
N ×16 at 0.8357 0.2558 0.0391
N ×8 at 0.1918 0.0000 0.5000
N ×8 at 0.6215 0.0000 0.5000
N ×8 at 0.7154 0.0000 0.0000
N ×8 at 0.0000 0.6651 0.3510
N ×4 at 0.0000 0.8532 0.7500
N ×4 at 0.0000 0.6652 0.2500
N ×4 at 0.0000 0.9356 0.7500
Volume 263.1 Å³ per formula unit, formation energy -15 kcal/mol

### CsTaN2
Space group I-42d (No. 122), 16 atoms in the conventional cell
Cell: a = 6.165 Å, c = 8.778 Å
Cs ×4 at 0.5000 0.5000 0.5000
Ta ×4 at 0.0000 0.0000 0.5000
N ×8 at 0.2500 0.5622 0.8750
Volume 83.4 Å³ per formula unit, formation energy -86 kcal/mol


Cs3W2N5
Space group I4_1 (No. 80), 80 atoms in the conventional cell
Cell: a = 13.515 Å, c = 9.897 Å
Cs ×8 at 0.6993 0.5755 0.7468
Cs ×8 at 0.2390 0.5895 0.0605
Cs ×4 at 0.5000 0.5000 0.5145
Cs ×4 at 0.0000 0.5000 0.7822
W ×8 at 0.8785 0.6941 0.0646
W ×8 at 0.7800 0.3988 0.4609
N ×8 at 0.8568 0.5919 0.9594
N ×8 at 0.9689 0.1270 0.2901
N ×8 at 0.8302 0.8107 0.9801
N ×8 at 0.8398 0.3032 0.3442
N ×8 at 0.6996 0.4804 0.3465
Volume 226.0 Å³ per formula unit, formation energy -100 kcal/mol

Cs2ZnN12
Space group Pca2_1 (No. 29), 60 atoms in the conventional cell
Cell: a = 21.370 Å, b = 6.854 Å, c = 7.171 Å
Cs ×4 at 0.4824 0.3224 0.8863
Cs ×4 at 0.3057 0.3077 0.6167
Zn ×4 at 0.1316 0.9247 0.6194
N ×4 at 0.0965 0.6848 0.1747
N ×4 at 0.7460 0.3281 0.3864
N ×4 at 0.4470 0.2804 0.4652
N ×4 at 0.3399 0.3433 0.0891
N ×4 at 0.6103 0.1777 0.2589
N ×4 at 0.2691 0.8119 0.3290
N ×4 at 0.9465 0.9585 0.2297
N ×4 at 0.6357 0.5078 0.6182
N ×4 at 0.6073 0.3620 0.6479
N ×4 at 0.2916 0.9613 0.2717
N ×4 at 0.9457 0.8379 0.3497
N ×4 at 0.8752 0.0336 0.8434
Volume 262.6 Å³ per formula unit, formation energy 74 kcal/mol

Cs3Na2SnP3
Space group Cmce (No. 64), 72 atoms in the conventional cell
Cell: a = 20.231 Å, b = 6.789 Å, c = 16.015 Å
Cs ×16 at 0.3330 0.2758 0.1757
Cs ×8 at 0.0000 0.2718 0.6819
Na ×8 at 0.0805 0.0000 0.0000
Na ×8 at 0.2452 0.0000 0.0000
Sn ×8 at 0.4122 0.0000 0.0000
P ×16 at 0.3423 0.2193 0.9067
P ×8 at 0.0000 0.2010 0.4158
Volume 275.0 Å³ per formula unit, formation energy -110 kcal/mol

Cs3NaPb4
Space group Cmcm (No. 63), 32 atoms in the conventional cell
Cell: a = 7.159 Å, b = 17.157 Å, c = 10.868 Å
Cs ×8 at 0.0000 0.3887 0.0561
Cs ×4 at 0.0000 0.2360 0.7500
Na ×4 at 0.0000 0.0000 0.0000
Pb ×8 at 0.7262 0.4523 0.7500
Pb ×8 at 0.0000 0.1735 0.3891
Volume 333.7 Å³ per formula unit, formation energy -63 kcal/mol

CsRbNa2
Space group Pm (No. 6), 4 atoms in the conventional cell
Cell: a = 7.158 Å, b = 4.953 Å, c = 7.170 Å, β = 91.42 °
Cs ×1 at 0.6152 0.5000 0.6395
Rb ×1 at 0.1337 0.5000 0.1122
Na ×1 at 0.1106 0.0000 0.6028
Na ×1 at 0.6405 0.0000 0.1456
Volume 254.1 Å³ per formula unit, formation energy 2 kcal/mol

Cs2RbNa
Space group Fmmm (No. 69), 16 atoms in the conventional cell
Cell: a = 10.803 Å, b = 10.879 Å, c = 10.956 Å
Cs ×8 at 0.7500 0.7500 0.2500
Rb ×4 at 0.0000 0.5000 0.0000
Na ×4 at 0.5000 0.5000 0.0000
Volume 321.9 Å³ per formula unit, formation energy 2 kcal/mol